# Relaxed crystal structure (computed, ±0.03 eV per atom)

### Na7Zn2In2P5SO24
Space group P1 (No. 1), 123 atoms in the conventional cell
Cell: a = 8.948 Å, b = 8.958 Å, c = 21.454 Å, α = 89.86 °, β = 89.95 °, γ = 60.06 °
Na: neighbours 6 to 9 O at 2.29–3.03 Å
Zn: neighbours 6 O at 2.00–2.33 Å
In: neighbours 6 O at 2.03–2.31 Å
P: neighbours 4 O at 1.52–1.57 Å
S: neighbours 4 O at 1.45–1.49 Å
O: neighbours 0 to 1 S at 1.45–1.49 Å, 0 to 1 In at 2.03–2.31 Å, 1 to 3 Na at 2.29–3.03 Å, 0 to 1 P at 1.52–1.57 Å, 0 to 1 Zn at 2.00–2.33 Å
Volume 496.7 Å³ per formula unit, formation energy -96.18 eV per formula unit